# Crystal structures (computed, from a machine-learned potential, ±0.7 kcal/mol per atom)

### GdOF
Space group R-3m (No. 166), 18 atoms in the conventional cell
Cell: a = 3.843 Å, c = 19.122 Å
Gd ×6 at 0.0000 0.0000 0.2419; neighbours 4 O at 2.29 Å, 4 F at 2.44–2.46 Å
O ×6 at 0.0000 0.0000 0.1214; neighbours 4 Gd at 2.29 Å
F ×6 at 0.3333 0.6667 0.0362; neighbours 4 Gd at 2.44–2.46 Å
Volume 40.8 Å³ per formula unit, formation energy -287 kcal/mol

### Gd6S3O2F8
Space group Pm (No. 6), 38 atoms in the conventional cell
Cell: a = 13.123 Å, b = 3.738 Å, c = 13.216 Å, β = 119.73 °
Gd ×1 at 0.3891 0.5000 0.8615; neighbours 3 F at 2.30–2.44 Å, 2 O at 2.34 Å, 4 S at 2.94–3.01 Å
Gd ×1 at 0.4738 0.5000 0.6040; neighbours 3 O at 2.31 Å, 2 F at 2.36–2.47 Å, 4 S at 2.96–3.11 Å
Gd ×1 at 0.1377 0.5000 0.5240; neighbours 3 F at 2.32–2.43 Å, 2 O at 2.36 Å, 4 S at 2.93–2.98 Å
Gd ×1 at 0.6023 0.0000 0.1396; neighbours 4 F at 2.28–2.48 Å, 1 O at 2.30 Å, 4 S at 2.83–2.98 Å
Gd ×1 at 0.5243 0.0000 0.3979; neighbours 3 O at 2.28 Å, 2 F at 2.35–2.43 Å, 4 S at 2.99–3.09 Å
Gd ×1 at 0.8572 0.0000 0.4642; neighbours 4 F at 2.27–2.48 Å, 1 O at 2.30 Å, 4 S at 2.88–2.93 Å
Gd ×1 at 0.0565 0.5000 0.7731; neighbours 7 F at 2.28–2.40 Å, 2 S at 2.87 Å
Gd ×1 at 0.7185 0.5000 0.9436; neighbours 7 F at 2.30–2.41 Å, 2 S at 2.86 Å
Gd ×1 at 0.2359 0.5000 0.2882; neighbours 1 O at 2.27 Å, 6 F at 2.36–2.42 Å, 2 S at 2.88 Å
Gd ×1 at 0.9464 0.0000 0.2381; neighbours 1 O at 2.30 Å, 6 F at 2.34–2.45 Å, 2 S at 2.90 Å
Gd ×1 at 0.2918 0.0000 0.0543; neighbours 1 O at 2.31 Å, 6 F at 2.37–2.40 Å, 2 S at 2.85 Å
Gd ×1 at 0.7639 0.0000 0.7072; neighbours 1 O at 2.24 Å, 6 F at 2.36–2.44 Å, 2 S at 2.86 Å
S ×1 at 0.7264 0.5000 0.5280; neighbours 6 Gd at 2.86–2.99 Å
S ×1 at 0.8010 0.5000 0.2775; neighbours 6 Gd at 2.88–2.98 Å
S ×1 at 0.4726 0.5000 0.1914; neighbours 6 Gd at 2.83–3.09 Å
S ×1 at 0.2764 0.0000 0.4706; neighbours 6 Gd at 2.88–2.96 Å
S ×1 at 0.1885 0.0000 0.7187; neighbours 6 Gd at 2.87–3.01 Å
S ×1 at 0.5333 0.0000 0.8139; neighbours 6 Gd at 2.86–3.11 Å
O ×1 at 0.4325 0.5000 0.4126; neighbours 4 Gd at 2.27–2.31 Å
O ×1 at 0.0162 0.0000 0.4358; neighbours 4 Gd at 2.30–2.36 Å
O ×1 at 0.4173 0.0000 0.9788; neighbours 4 Gd at 2.30–2.34 Å
O ×1 at 0.5686 0.0000 0.5889; neighbours 4 Gd at 2.24–2.31 Å
F ×1 at 0.8960 0.5000 0.7973; neighbours 3 Gd at 2.28–2.42 Å
F ×1 at 0.9019 0.5000 0.1073; neighbours 3 Gd at 2.30–2.41 Å
F ×1 at 0.2039 0.5000 0.0959; neighbours 3 Gd at 2.36–2.40 Å
F ×1 at 0.1043 0.0000 0.2030; neighbours 3 Gd at 2.34–2.41 Å
F ×1 at 0.0964 0.0000 0.8963; neighbours 3 Gd at 2.36 Å
F ×1 at 0.8031 0.0000 0.9041; neighbours 3 Gd at 2.36–2.39 Å
F ×1 at 0.2478 0.5000 0.9279; neighbours 4 Gd at 2.32–2.41 Å
F ×1 at 0.6843 0.5000 0.7533; neighbours 4 Gd at 2.33–2.47 Å
F ×1 at 0.0689 0.5000 0.3189; neighbours 4 Gd at 2.35–2.42 Å
F ×1 at 0.7467 0.0000 0.0701; neighbours 4 Gd at 2.41–2.48 Å
F ×1 at 0.3191 0.0000 0.2462; neighbours 4 Gd at 2.37–2.43 Å
F ×1 at 0.9333 0.0000 0.6774; neighbours 4 Gd at 2.38–2.48 Å
F ×1 at 0.3344 0.5000 0.6669; neighbours 3 Gd at 2.30–2.36 Å
F ×1 at 0.6619 0.0000 0.3335; neighbours 3 Gd at 2.27–2.35 Å
F ×1 at 0.9776 0.5000 0.5663; neighbours 4 Gd at 2.39–2.43 Å
F ×1 at 0.5904 0.5000 0.0235; neighbours 4 Gd at 2.37–2.44 Å
Volume 281.5 Å³ per formula unit, formation energy -1671 kcal/mol

### Gd2SeOF2
Space group P6_3/m (No. 176), 36 atoms in the conventional cell
Cell: a = 13.412 Å, c = 3.760 Å
Gd ×6 at 0.1193 0.6031 0.7500; neighbours 3 O at 2.28 Å, 1 F at 2.42 Å, 5 Se at 3.02–3.90 Å
Gd ×6 at 0.2338 0.9443 0.7500; neighbours 1 O at 2.28 Å, 6 F at 2.37–2.43 Å, 2 Se at 3.05 Å
Se ×6 at 0.4873 0.2814 0.7500; neighbours 7 Gd at 3.02–3.90 Å
O ×6 at 0.4275 0.0150 0.7500; neighbours 4 Gd at 2.28 Å
F ×6 at 0.2078 0.1067 0.7500; neighbours 3 Gd at 2.37–2.40 Å
F ×6 at 0.0673 0.7519 0.7500; neighbours 4 Gd at 2.38–2.43 Å
Volume 97.6 Å³ per formula unit, formation energy -510 kcal/mol

### Gd3Se4O12F
Space group P6_3mc (No. 186), 40 atoms in the conventional cell
Cell: a = 10.376 Å, c = 6.872 Å
Gd ×6 at 0.5376 0.4624 0.9167; neighbours 1 F at 2.34 Å, 8 O at 2.35–2.54 Å
Se ×6 at 0.8451 0.1549 0.1479; neighbours 3 O at 1.68 Å
Se ×2 at 0.6667 0.3333 0.4809; neighbours 3 O at 1.70 Å
O ×12 at 0.3332 0.4152 0.7192; neighbours 1 Se at 1.68 Å, 2 Gd at 2.35–2.46 Å
O ×6 at 0.4178 0.8355 0.0924; neighbours 1 Se at 1.70 Å, 2 Gd at 2.37–2.47 Å
O ×6 at 0.8181 0.1819 0.9120; neighbours 1 Se at 1.69 Å, 2 Gd at 2.54 Å
F ×2 at 0.6667 0.3333 0.9661; neighbours 3 Gd at 2.34 Å
Volume 320.4 Å³ per formula unit, formation energy -1048 kcal/mol

### RbGd3F10
Space group Fm-3m (No. 225), 112 atoms in the conventional cell
Cell: a = 11.732 Å
Rb ×8 at 0.2500 0.2500 0.2500; neighbours 16 F at 2.83–3.25 Å
Gd ×24 at 0.2398 0.0000 0.0000; neighbours 8 F at 2.24–2.38 Å
F ×48 at 0.5000 0.1659 0.1659; neighbours 2 Gd at 2.24 Å, 2 Rb at 3.25 Å
F ×32 at 0.1109 0.1109 0.1109; neighbours 3 Gd at 2.38 Å, 1 Rb at 2.83 Å
Volume 201.8 Å³ per formula unit, formation energy -1360 kcal/mol

### GdSnF7
Space group P2_1/c (No. 14), 36 atoms in the conventional cell
Cell: a = 8.946 Å, b = 5.576 Å, c = 12.035 Å, β = 117.90 °
Gd ×4 at 0.6875 0.7583 0.7649; neighbours 8 F at 2.21–2.37 Å
Sn ×4 at 0.7729 0.2443 0.0429; neighbours 6 F at 1.95 Å
F ×4 at 0.7807 0.9507 0.9560; neighbours 1 Sn at 1.96 Å, 1 Gd at 2.31 Å
F ×4 at 0.7897 0.0515 0.4175; neighbours 1 Sn at 1.95 Å, 1 Gd at 2.37 Å
F ×4 at 0.9815 0.7299 0.3608; neighbours 1 Sn at 1.95 Å, 1 Gd at 2.33 Å
F ×4 at 0.4731 0.7397 0.5536; neighbours 1 Sn at 1.95 Å, 1 Gd at 2.36 Å
F ×4 at 0.7571 0.0479 0.1719; neighbours 1 Sn at 1.96 Å, 1 Gd at 2.28 Å
F ×4 at 0.2290 0.0255 0.3612; neighbours 1 Sn at 1.95 Å, 1 Gd at 2.32 Å
F ×4 at 0.5344 0.0924 0.7315; neighbours 2 Gd at 2.21–2.23 Å
Volume 132.6 Å³ per formula unit, formation energy -719 kcal/mol

### GdZr3F15
Space group P-1 (No. 2), 76 atoms in the conventional cell
Cell: a = 8.081 Å, b = 8.088 Å, c = 16.184 Å, α = 100.00 °, β = 100.10 °, γ = 99.99 °
Gd ×2 at 0.8232 0.6763 0.1257; neighbours 8 F at 2.25–2.34 Å
Gd ×2 at 0.3183 0.7516 0.5879; neighbours 8 F at 2.25–2.31 Å
Zr ×2 at 0.3251 0.7544 0.0877; neighbours 8 F at 2.02–2.30 Å
Zr ×2 at 0.2553 0.8226 0.3371; neighbours 8 F at 2.02–2.27 Å
Zr ×2 at 0.7554 0.7494 0.3778; neighbours 6 F at 1.99–2.03 Å
Zr ×2 at 0.2462 0.8245 0.8397; neighbours 8 F at 2.00–2.26 Å
Zr ×2 at 0.8200 0.6760 0.6272; neighbours 8 F at 2.02–2.25 Å
Zr ×2 at 0.7461 0.7474 0.8743; neighbours 6 F at 1.98–2.02 Å
F ×2 at 0.2319 0.9963 0.1156; neighbours 2 Zr at 2.02–2.22 Å
F ×2 at 0.5383 0.9631 0.1188; neighbours 2 Zr at 2.11–2.14 Å
F ×2 at 0.8535 0.9650 0.1615; neighbours 1 Zr at 2.01 Å, 1 Gd at 2.26 Å
F ×2 at 0.2065 0.9969 0.6070; neighbours 1 Zr at 1.99 Å, 1 Gd at 2.31 Å
F ×2 at 0.3515 0.8090 0.2205; neighbours 2 Zr at 2.08–2.16 Å
F ×2 at 0.0510 0.7587 0.2375; neighbours 1 Zr at 2.02 Å, 1 Gd at 2.26 Å
F ×2 at 0.5424 0.9765 0.6367; neighbours 1 Zr at 2.02 Å, 1 Gd at 2.25 Å
F ×2 at 0.0671 0.6921 0.0739; neighbours 1 Zr at 2.02 Å, 1 Gd at 2.27 Å
F ×2 at 0.7725 0.7843 0.0005; neighbours 1 Zr at 1.98 Å, 1 Gd at 2.34 Å
F ×2 at 0.0125 0.7725 0.3888; neighbours 2 Zr at 2.03–2.27 Å
F ×2 at 0.3199 0.8585 0.4661; neighbours 1 Zr at 2.02 Å, 1 Gd at 2.29 Å
F ×2 at 0.8424 0.9456 0.6564; neighbours 2 Zr at 2.12–2.15 Å
F ×2 at 0.5361 0.6511 0.0923; neighbours 1 Zr at 2.02 Å, 1 Gd at 2.25 Å
F ×2 at 0.7212 0.7286 0.2514; neighbours 1 Zr at 1.99 Å, 1 Gd at 2.33 Å
F ×2 at 0.4960 0.7229 0.3612; neighbours 2 Zr at 2.03–2.23 Å
F ×2 at 0.3426 0.8270 0.7340; neighbours 1 Zr at 2.00 Å, 1 Gd at 2.30 Å
F ×2 at 0.0287 0.7478 0.7324; neighbours 2 Zr at 2.10–2.16 Å
F ×2 at 0.0325 0.6794 0.5770; neighbours 1 Zr at 2.02 Å, 1 Gd at 2.25 Å
F ×2 at 0.7708 0.7740 0.5051; neighbours 2 Zr at 2.01–2.25 Å
F ×2 at 0.0033 0.7768 0.8890; neighbours 2 Zr at 2.02–2.24 Å
F ×2 at 0.3113 0.8520 0.9739; neighbours 2 Zr at 2.11 Å
F ×2 at 0.2720 0.5053 0.1382; neighbours 2 Zr at 2.00–2.30 Å
F ×2 at 0.1912 0.5529 0.3231; neighbours 2 Zr at 2.11–2.14 Å
F ×2 at 0.5624 0.6491 0.5946; neighbours 1 Zr at 2.02 Å, 1 Gd at 2.26 Å
F ×2 at 0.7200 0.7243 0.7464; neighbours 2 Zr at 2.01–2.22 Å
F ×2 at 0.4903 0.7234 0.8640; neighbours 2 Zr at 2.02–2.26 Å
F ×2 at 0.7455 0.4504 0.0141; neighbours 1 Zr at 2.04 Å, 1 Gd at 2.25 Å
F ×2 at 0.2487 0.5309 0.4740; neighbours 1 Zr at 2.05 Å, 1 Gd at 2.25 Å
F ×2 at 0.8196 0.4330 0.1775; neighbours 1 Zr at 2.02 Å, 1 Gd at 2.27 Å
F ×2 at 0.7303 0.4959 0.3589; neighbours 1 Zr at 1.99 Å, 1 Gd at 2.31 Å
Volume 250.7 Å³ per formula unit, formation energy -1780 kcal/mol

### Ge3F8
Space group P2_1/c (No. 14), 22 atoms in the conventional cell
Cell: a = 4.955 Å, b = 5.056 Å, c = 12.681 Å, β = 112.25 °
Ge ×4 at 0.6191 0.3991 0.1685; neighbours 3 F at 1.93–2.00 Å
Ge ×2 at 0.0000 0.0000 0.0000; neighbours 6 F at 1.76–1.85 Å
F ×4 at 0.2215 0.2980 0.0598; neighbours 2 Ge at 1.85–2.00 Å
F ×4 at 0.6797 0.1884 0.9651; neighbours 1 Ge at 1.76 Å
F ×4 at 0.0106 0.0642 0.8639; neighbours 1 Ge at 1.78 Å
F ×4 at 0.5843 0.0753 0.2482; neighbours 2 Ge at 1.93–1.97 Å
Volume 147.0 Å³ per formula unit, formation energy -605 kcal/mol

* * *

# Crystal structures (±5 kJ/mol per atom)

Ge7F16
Space group Cc (No. 9), 92 atoms in the conventional cell
Cell: a = 18.003 Å, b = 7.469 Å, c = 10.174 Å, β = 90.14 °
Ge ×4 at 0.1499 0.0829 0.0313
Ge ×4 at 0.4385 0.1734 0.5909
Ge ×4 at 0.0840 0.3517 0.4052
Ge ×4 at 0.2198 0.5564 0.1956
Ge ×4 at 0.3671 0.6055 0.4554
Ge ×4 at 0.2938 0.0654 0.3038
Ge ×4 at 0.4998 0.6766 0.7496
F ×4 at 0.0767 0.0446 0.7987
F ×4 at 0.4381 0.4965 0.8097
F ×4 at 0.0576 0.3549 0.6991
F ×4 at 0.4973 0.7712 0.9165
F ×4 at 0.4997 0.5755 0.5918
F ×4 at 0.4194 0.8022 0.7111
F ×4 at 0.2252 0.9939 0.6512
F ×4 at 0.1584 0.3598 0.2640
F ×4 at 0.1498 0.1703 0.4801
F ×4 at 0.1392 0.5174 0.4873
F ×4 at 0.2896 0.5058 0.3488
F ×4 at 0.3824 0.0263 0.4939
F ×4 at 0.2282 0.8908 0.4060
F ×4 at 0.3430 0.8632 0.2516
F ×4 at 0.2707 0.3811 0.1096
F ×4 at 0.3719 0.3670 0.5342
Volume 342.0 Å³ per formula unit, formation energy -5047 kJ/mol

GeF2
Space group Pnma (No. 62), 12 atoms in the conventional cell
Cell: a = 8.421 Å, b = 5.237 Å, c = 4.386 Å
Ge ×4 at 0.8897 0.7500 0.2465
F ×4 at 0.7282 0.7500 0.5141
F ×4 at 0.0000 0.5000 0.5000
Volume 48.4 Å³ per formula unit, formation energy -625 kJ/mol

Ge3F
Space group Fm-3m (No. 225), 16 atoms in the conventional cell
Cell: a = 6.311 Å
Ge ×8 at 0.7500 0.7500 0.7500
Ge ×4 at 0.0000 0.0000 0.5000
F ×4 at 0.0000 0.0000 0.0000
Volume 62.8 Å³ per formula unit, formation energy -111 kJ/mol
Same arrangement of atoms: Hg3F, Ge3H, Si3F

H12GeN4F8
Space group Pccn (No. 56), 100 atoms in the conventional cell
Cell: a = 6.383 Å, b = 12.696 Å, c = 12.154 Å
Ge ×4 at 0.2500 0.2500 0.3468
H ×8 at 0.8989 0.1504 0.2780
H ×8 at 0.4708 0.5889 0.0592
H ×8 at 0.6697 0.4454 0.5867
H ×8 at 0.5478 0.1278 0.1824
H ×8 at 0.9629 0.6300 0.9461
H ×8 at 0.0685 0.4785 0.1347
N ×8 at 0.5720 0.4671 0.9973
N ×8 at 0.9731 0.4171 0.1137
F ×8 at 0.2116 0.3878 0.3389
F ×8 at 0.4458 0.2652 0.4500
F ×8 at 0.4519 0.2655 0.2414
F ×8 at 0.1977 0.5959 0.2023
Volume 246.2 Å³ per formula unit, formation energy -2972 kJ/mol

H10GeN4F6
Space group P2_1/c (No. 14), 42 atoms in the conventional cell
Cell: a = 5.910 Å, b = 5.191 Å, c = 11.608 Å, β = 110.36 °
Ge ×2 at 0.5000 0.0000 0.5000
H ×4 at 0.7610 0.0361 0.3297
H ×4 at 0.9316 0.9861 0.2418
H ×4 at 0.6574 0.8590 0.2027
H ×4 at 0.7743 0.5950 0.3689
H ×4 at 0.0402 0.7286 0.4199
N ×4 at 0.8078 0.9038 0.2764
N ×4 at 0.9063 0.6714 0.3419
F ×4 at 0.7917 0.8572 0.5601
F ×4 at 0.5718 0.2005 0.6326
F ×4 at 0.3804 0.7622 0.5786
Volume 166.9 Å³ per formula unit, formation energy -2285 kJ/mol

H8GeN2OF6
Space group Pnma (No. 62), 72 atoms in the conventional cell
Cell: a = 8.774 Å, b = 9.159 Å, c = 7.289 Å
Ge ×4 at 0.1582 0.7500 0.4890
H ×8 at 0.4562 0.5727 0.3352
H ×8 at 0.6191 0.6053 0.4573
H ×8 at 0.5876 0.4406 0.3534
H ×4 at 0.7628 0.7500 0.6417
H ×4 at 0.8180 0.7500 0.4399
N ×8 at 0.5373 0.5271 0.4197
O ×4 at 0.7264 0.7500 0.5158
F ×4 at 0.3345 0.7500 0.6280
F ×4 at 0.9949 0.7500 0.3405
F ×8 at 0.0822 0.6136 0.6332
F ×8 at 0.2441 0.6119 0.3485
Volume 146.4 Å³ per formula unit, formation energy -2508 kJ/mol